## Relaxed crystal structures (computed, ±1.2 kcal/mol per atom)

CoCrV4O12
Space group P1 (No. 1), 18 atoms in the conventional cell
Cell: a = 5.685 Å, b = 6.615 Å, c = 6.707 Å, α = 83.80 °, β = 75.20 °, γ = 74.20 °
V ×1 at 0.9849 0.3917 0.2056; neighbours 4 O at 1.66–1.76 Å
V ×1 at 0.4954 0.2047 0.3850; neighbours 4 O at 1.64–1.77 Å
V ×1 at 0.9974 0.8010 0.6014; neighbours 4 O at 1.69–1.85 Å
V ×1 at 0.4971 0.6081 0.7973; neighbours 4 O at 1.67–1.75 Å
Cr ×1 at 0.0083 0.9196 0.0786; neighbours 6 O at 1.96–2.03 Å
Co ×1 at 0.5158 0.0820 0.9130; neighbours 6 O at 1.98–2.28 Å
O ×1 at 0.0912 0.2008 0.0306; neighbours 1 V at 1.70 Å, 1 Cr at 2.01 Å, 1 Co at 2.28 Å
O ×1 at 0.9783 0.6298 0.0974; neighbours 1 V at 1.66 Å, 1 Cr at 1.96 Å
O ×1 at 0.6333 0.0292 0.1953; neighbours 1 V at 1.70 Å, 1 Cr at 2.03 Å, 1 Co at 2.13 Å
O ×1 at 0.1825 0.3352 0.3796; neighbours 2 V at 1.76 Å
O ×1 at 0.0522 0.9117 0.3601; neighbours 1 V at 1.69 Å, 1 Cr at 1.96 Å
O ×1 at 0.6808 0.3889 0.3438; neighbours 2 V at 1.74–1.77 Å
O ×1 at 0.7920 0.6222 0.6548; neighbours 2 V at 1.73–1.83 Å
O ×1 at 0.5046 0.0855 0.6108; neighbours 1 V at 1.64 Å, 1 Co at 2.04 Å
O ×1 at 0.3012 0.6288 0.6353; neighbours 2 V at 1.72–1.85 Å
O ×1 at 0.8993 0.9611 0.8191; neighbours 1 V at 1.78 Å, 1 Cr at 1.96 Å, 1 Co at 2.06 Å
O ×1 at 0.5140 0.3790 0.9318; neighbours 1 V at 1.67 Å, 1 Co at 1.98 Å
O ×1 at 0.3719 0.8206 0.9605; neighbours 1 V at 1.75 Å, 1 Cr at 1.97 Å, 1 Co at 2.07 Å
Volume 234.4 Å³ per formula unit, formation energy -915 kcal/mol

---

ZnCoCr2O7
Space group P2_1/c (No. 14), 88 atoms in the conventional cell
Cell: a = 6.593 Å, b = 14.149 Å, c = 10.828 Å, β = 103.73 °
Zn ×4 at 0.4801 0.5029 0.7376; neighbours 4 O at 2.01–2.16 Å
Zn ×4 at 0.1582 0.8790 0.5530; neighbours 5 O at 2.01–2.21 Å
Cr ×4 at 0.6401 0.8771 0.5062; neighbours 4 O at 1.59–1.70 Å
Cr ×4 at 0.0421 0.0274 0.7812; neighbours 5 O at 1.76–2.00 Å
Cr ×4 at 0.0232 0.7203 0.7696; neighbours 5 O at 1.67–2.10 Å
Cr ×4 at 0.6616 0.1233 0.0325; neighbours 4 O at 1.68–1.73 Å
Co ×4 at 0.8392 0.6425 0.4398; neighbours 5 O at 2.04–2.15 Å
Co ×4 at 0.4993 0.7572 0.2360; neighbours 6 O at 1.94–2.26 Å
O ×4 at 0.7099 0.9838 0.5381; neighbours 1 Cr at 1.59 Å
O ×4 at 0.4710 0.8425 0.5940; neighbours 1 Cr at 1.70 Å, 1 Co at 2.06 Å, 1 Zn at 2.07 Å
O ×4 at 0.5132 0.8715 0.3536; neighbours 1 Cr at 1.67 Å, 1 Co at 2.05 Å, 1 Zn at 2.16 Å
O ×4 at 0.8630 0.2973 0.5630; neighbours 2 Cr at 1.71–2.10 Å, 1 Co at 2.15 Å
O ×4 at 0.5373 0.3751 0.3779; neighbours 1 Cr at 1.68 Å, 1 Co at 2.05 Å, 1 Zn at 2.12 Å
O ×4 at 0.4781 0.3605 0.6207; neighbours 1 Cr at 1.73 Å, 2 Co at 2.04–2.26 Å
O ×4 at 0.1761 0.4672 0.6917; neighbours 1 Cr at 1.76 Å, 1 Zn at 2.01 Å, 1 Co at 2.09 Å
O ×4 at 0.7866 0.4741 0.8054; neighbours 1 Cr at 1.80 Å, 2 Zn at 2.01 Å
O ×4 at 0.7743 0.4833 0.5601; neighbours 2 Cr at 1.68–1.96 Å
O ×4 at 0.0798 0.8833 0.3599; neighbours 2 Cr at 1.75–2.00 Å, 1 Zn at 2.03 Å
O ×4 at 0.7954 0.7301 0.2835; neighbours 1 Cr at 1.70 Å, 2 Co at 1.94–2.06 Å
O ×4 at 0.8510 0.6883 0.0302; neighbours 1 Cr at 1.64 Å, 1 Zn at 2.20 Å
O ×4 at 0.2010 0.7289 0.2044; neighbours 1 Cr at 1.67 Å, 1 Co at 1.96 Å, 1 Zn at 2.21 Å
O ×4 at 0.9152 0.8620 0.1347; neighbours 2 Cr at 1.80–1.87 Å, 1 Co at 2.05 Å
Volume 122.7 Å³ per formula unit, formation energy -413 kcal/mol

---

ZnCoCr4O8
Space group F-43m (No. 216), 56 atoms in the conventional cell
Cell: a = 8.310 Å
Zn ×4 at 0.0000 0.0000 0.0000; neighbours 4 O at 1.97 Å
Cr ×16 at 0.6250 0.3750 0.6250; neighbours 6 O at 1.99 Å
Co ×4 at 0.7500 0.2500 0.2500; neighbours 4 O at 1.96 Å
O ×16 at 0.1367 0.8633 0.8633; neighbours 1 Zn at 1.97 Å, 3 Cr at 1.99 Å
O ×16 at 0.6135 0.3865 0.3865; neighbours 1 Co at 1.96 Å, 3 Cr at 1.99 Å
Volume 143.5 Å³ per formula unit, formation energy -709 kcal/mol
Same arrangement of atoms: CuCr4FeSe8, CuMnFe4O8, CuAlCr4Se8, CuCr4GaSe8

---

Cr2CoP3
Space group Pm (No. 6), 24 atoms in the conventional cell
Cell: a = 5.252 Å, b = 3.118 Å, c = 17.651 Å, β = 90.16 °
Cr ×1 at 0.0085 0.5000 0.3969; neighbours 6 P at 2.26–2.38 Å, 2 Co at 2.70–2.73 Å, 4 Cr at 2.76–3.12 Å
Cr ×1 at 0.0097 0.5000 0.0618; neighbours 6 P at 2.26–2.37 Å, 2 Co at 2.69–2.73 Å, 4 Cr at 2.77–3.12 Å
Cr ×1 at 0.4966 0.0000 0.8981; neighbours 6 P at 2.29–2.39 Å, 4 Cr at 2.69–3.12 Å, 2 Co at 2.79 Å
Cr ×1 at 0.4933 0.0000 0.5697; neighbours 6 P at 2.32–2.41 Å, 4 Cr at 2.68–3.12 Å, 2 Co at 2.84 Å
Cr ×1 at 0.4927 0.0000 0.2337; neighbours 6 P at 2.31–2.40 Å, 4 Cr at 2.67–3.12 Å, 2 Co at 2.83 Å
Cr ×1 at 0.9983 0.0000 0.9323; neighbours 6 P at 2.32–2.40 Å, 6 Cr at 2.69–3.12 Å
Cr ×1 at 0.9956 0.0000 0.6030; neighbours 6 P at 2.30–2.43 Å, 4 Cr at 2.68–3.12 Å, 2 Co at 2.79 Å
Cr ×1 at 0.9970 0.0000 0.2678; neighbours 6 P at 2.32–2.43 Å, 6 Cr at 2.67–3.12 Å
Co ×1 at 0.5015 0.5000 0.7673; neighbours 6 P at 2.23–2.37 Å, 4 Co at 2.69–3.12 Å, 2 Cr at 2.79 Å
Co ×1 at 0.5056 0.5000 0.4353; neighbours 6 P at 2.28–2.38 Å, 4 Cr at 2.70–2.84 Å, 2 Co at 3.12 Å
Co ×1 at 0.5065 0.5000 0.0999; neighbours 6 P at 2.28–2.37 Å, 4 Cr at 2.69–2.83 Å, 2 Co at 3.12 Å
Co ×1 at 0.0015 0.5000 0.7343; neighbours 6 P at 2.24–2.36 Å, 4 Co at 2.69–3.12 Å, 2 Cr at 2.79 Å
P ×1 at 0.6873 0.5000 0.9767; neighbours 5 Cr at 2.26–2.39 Å, 1 Co at 2.37 Å
P ×1 at 0.6882 0.5000 0.6477; neighbours 2 Co at 2.24–2.33 Å, 4 Cr at 2.32–2.38 Å
P ×1 at 0.6861 0.5000 0.3117; neighbours 5 Cr at 2.26–2.39 Å, 1 Co at 2.38 Å
P ×1 at 0.1901 0.5000 0.8533; neighbours 2 Co at 2.23–2.32 Å, 4 Cr at 2.32–2.38 Å
P ×1 at 0.1828 0.5000 0.5216; neighbours 1 Co at 2.28 Å, 5 Cr at 2.34–2.41 Å
P ×1 at 0.1846 0.5000 0.1860; neighbours 1 Co at 2.28 Å, 5 Cr at 2.34–2.40 Å
P ×1 at 0.3102 0.0000 0.6936; neighbours 4 Co at 2.26–2.36 Å, 2 Cr at 2.30–2.39 Å
P ×1 at 0.3187 0.0000 0.3585; neighbours 2 Co at 2.29 Å, 4 Cr at 2.32–2.39 Å
P ×1 at 0.3203 0.0000 0.0230; neighbours 2 Co at 2.28 Å, 4 Cr at 2.33–2.39 Å
P ×1 at 0.8115 0.0000 0.8083; neighbours 4 Co at 2.27–2.37 Å, 2 Cr at 2.29–2.40 Å
P ×1 at 0.8062 0.0000 0.4773; neighbours 4 Cr at 2.32–2.43 Å, 2 Co at 2.34 Å
P ×1 at 0.8072 0.0000 0.1421; neighbours 4 Cr at 2.31–2.43 Å, 2 Co at 2.34 Å
Volume 72.3 Å³ per formula unit, formation energy -76 kcal/mol

---

Pr2Cr2Co15
Space group C2/m (No. 12), 38 atoms in the conventional cell
Cell: a = 9.441 Å, b = 8.415 Å, c = 6.307 Å, β = 99.32 °
Pr ×4 at 0.1521 0.5000 0.3500; neighbours 17 Co at 3.00–3.27 Å, 2 Cr at 3.29 Å, 4 Pr at 3.69–4.86 Å
Cr ×4 at 0.2500 0.2500 0.0000; neighbours 10 Co at 2.38–2.58 Å, 2 Pr at 3.29 Å
Co ×4 at 0.0000 0.7127 0.0000; neighbours 2 Cr at 2.38 Å, 8 Co at 2.40–2.69 Å, 2 Pr at 3.02 Å
Co ×8 at 0.8581 0.1424 0.7144; neighbours 9 Co at 2.38–2.67 Å, 1 Cr at 2.39 Å, 2 Pr at 3.01–3.04 Å
Co ×4 at 0.8429 0.5000 0.1440; neighbours 2 Cr at 2.40 Å, 7 Co at 2.52–2.58 Å, 3 Pr at 3.00–3.18 Å
Co ×8 at 0.0987 0.7570 0.6564; neighbours 8 Co at 2.39–2.60 Å, 1 Cr at 2.40 Å, 3 Pr at 3.00–3.20 Å
Co ×4 at 0.4048 0.5000 0.0976; neighbours 11 Co at 2.34–2.69 Å, 2 Cr at 2.58 Å, 1 Pr at 3.07 Å
Co ×2 at 0.5000 0.5000 0.5000; neighbours 10 Co at 2.38–2.55 Å, 2 Pr at 3.27 Å
Volume 247.2 Å³ per formula unit, formation energy 8 kcal/mol

---

CrCoPt2
Space group R3m (No. 160), 12 atoms in the conventional cell
Cell: a = 2.686 Å, c = 25.886 Å
Cr ×3 at 0.6667 0.3333 0.5866; neighbours 3 Co at 2.52 Å, 3 Pt at 2.62 Å, 6 Cr at 2.69 Å
Co ×3 at 0.3333 0.6667 0.6633; neighbours 3 Cr at 2.52 Å, 3 Pt at 2.63 Å, 6 Co at 2.69 Å
Pt ×3 at 0.0000 0.0000 0.5049; neighbours 3 Cr at 2.62 Å, 9 Pt at 2.69–2.86 Å
Pt ×3 at 0.3333 0.6667 0.4119; neighbours 3 Co at 2.63 Å, 9 Pt at 2.69–2.86 Å
Volume 53.9 Å³ per formula unit, formation energy -1 kcal/mol
Same arrangement of atoms: Cu2AuZn, Pd2AgAu

---

CoCr2S4
Space group Fd-3m (No. 227), 56 atoms in the conventional cell, origin choice 2
Cell: a = 9.906 Å
Cr ×16 at 0.5000 0.5000 0.0000; neighbours 6 S at 2.39 Å
Co ×8 at 0.6250 0.1250 0.1250; neighbours 4 S at 2.29 Å
S ×32 at 0.4914 0.2586 0.9914; neighbours 1 Co at 2.29 Å, 3 Cr at 2.39 Å
Volume 121.5 Å³ per formula unit, formation energy -133 kcal/mol
Same arrangement of atoms: MgIn2Se4, Lu2MnSe4, MgCu2O4, MgMn2S4

---

CoCr2Se3S
Space group Cm (No. 8), 14 atoms in the conventional cell
Cell: a = 12.649 Å, b = 3.574 Å, c = 6.115 Å, β = 118.82 °
Cr ×2 at 0.2424 0.5000 0.7166; neighbours 1 S at 2.36 Å, 5 Se at 2.46–2.56 Å
Cr ×2 at 0.2642 0.0000 0.2932; neighbours 2 S at 2.37 Å, 4 Se at 2.50–2.59 Å
Co ×2 at 0.4987 0.5000 0.9885; neighbours 1 S at 2.33 Å, 5 Se at 2.43–2.50 Å
Se ×2 at 0.1119 0.0000 0.4426; neighbours 1 Co at 2.43 Å, 3 Cr at 2.46–2.50 Å
Se ×2 at 0.1322 0.5000 0.9706; neighbours 2 Co at 2.50 Å, 3 Cr at 2.54–2.59 Å
Se ×2 at 0.3717 0.0000 0.0316; neighbours 2 Co at 2.50 Å, 3 Cr at 2.55 Å
S ×2 at 0.3787 0.5000 0.5569; neighbours 1 Co at 2.33 Å, 3 Cr at 2.36–2.37 Å
Volume 121.1 Å³ per formula unit, formation energy -104 kcal/mol